## Relaxed crystal structures (computed, ±1.2 kcal/mol per atom)

### Li3DySb2
Space group P-3m1 (No. 164), 6 atoms in the conventional cell
Cell: a = 4.493 Å, c = 7.115 Å
Li ×2 at 0.6667 0.3333 0.8517; neighbours 4 Sb at 2.70–2.85 Å, 3 Li at 2.80 Å, 3 Dy at 3.60 Å
Li ×1 at 0.0000 0.0000 0.0000; neighbours 6 Li at 2.80 Å, 6 Sb at 3.16 Å, 2 Dy at 3.56 Å
Dy ×1 at 0.0000 0.0000 0.5000; neighbours 6 Sb at 3.13 Å, 8 Li at 3.56–3.60 Å, 6 Dy at 4.49 Å
Sb ×2 at 0.6667 0.3333 0.2527; neighbours 7 Li at 2.70–3.16 Å, 3 Dy at 3.13 Å
Volume 124.4 Å³ per formula unit, formation energy −133 kcal/mol
Same arrangement of atoms: Li3SmBi2, Li3PrSb2

### LiDySe2
Space group R-3m (No. 166), 12 atoms in the conventional cell
Cell: a = 4.046 Å, c = 19.181 Å
Li ×3 at 0.6667 0.3333 0.8333; neighbours 6 Se at 2.82 Å
Dy ×3 at 0.0000 0.0000 0.0000; neighbours 6 Se at 2.84 Å
Se ×6 at 0.3333 0.6667 0.9155; neighbours 3 Li at 2.82 Å, 3 Dy at 2.84 Å
Volume 90.7 Å³ per formula unit, formation energy −180 kcal/mol
Same arrangement of atoms: GdUN2, PbSnSe2, ThUS2, AgAsSe2

### LiDySe2
Space group P4/mmm (No. 123), 4 atoms in the conventional cell
Cell: a = 4.060 Å, c = 5.502 Å
Li ×1 at 0.5000 0.5000 0.0000; neighbours 6 Se at 2.75–2.87 Å
Dy ×1 at 0.0000 0.0000 0.5000; neighbours 6 Se at 2.75–2.87 Å
Se ×1 at 0.5000 0.5000 0.5000; neighbours 2 Li at 2.75 Å, 4 Dy at 2.87 Å
Se ×1 at 0.0000 0.0000 0.0000; neighbours 2 Dy at 2.75 Å, 4 Li at 2.87 Å
Volume 90.7 Å³ per formula unit, formation energy −173 kcal/mol
Same arrangement of atoms: LiGdS2, AlZrN2, Sr2SO, SrCaO2

### LiDySe2
Space group I4_1/amd (No. 141), 16 atoms in the conventional cell, origin choice 2
Cell: a = 5.641 Å, c = 11.513 Å
Li ×4 at 0.5000 0.7500 0.3750; neighbours 6 Se at 2.82–2.92 Å
Dy ×4 at 0.5000 0.7500 0.8750; neighbours 6 Se at 2.82 Å
Se ×8 at 0.5000 0.7500 0.1211; neighbours 3 Dy at 2.82 Å, 3 Li at 2.82–2.92 Å
Volume 91.6 Å³ per formula unit, formation energy −179 kcal/mol
Same arrangement of atoms: AgBiSe2, AgErS2, Ta2CN, LiHoSe2

### LiDy2Tl
Space group Fm-3m (No. 225), 16 atoms in the conventional cell
Cell: a = 7.399 Å
Li ×4 at 0.5000 0.0000 0.5000; neighbours 8 Dy at 3.20 Å
Dy ×8 at 0.2500 0.2500 0.2500; neighbours 4 Tl at 3.20 Å, 4 Li at 3.20 Å, 6 Dy at 3.70 Å
Tl ×4 at 0.0000 0.5000 0.0000; neighbours 8 Dy at 3.20 Å
Volume 101.2 Å³ per formula unit, formation energy −26 kcal/mol
Same arrangement of atoms: Ca2AgPb, Y2AuZn, Tm2PdCu, Sr2HgGa

### LiDyTl2
Space group Fm-3m (No. 225), 16 atoms in the conventional cell
Cell: a = 7.220 Å
Li ×4 at 0.0000 0.0000 0.0000; neighbours 8 Tl at 3.13 Å, 6 Dy at 3.61 Å
Dy ×4 at 0.5000 0.5000 0.5000; neighbours 8 Tl at 3.13 Å, 6 Li at 3.61 Å
Tl ×8 at 0.7500 0.2500 0.7500; neighbours 4 Li at 3.13 Å, 4 Dy at 3.13 Å, 6 Tl at 3.61 Å
Volume 94.1 Å³ per formula unit, formation energy −37 kcal/mol
Same arrangement of atoms: TiRh2Cd, CrCo2In, Rh2ZnSn, Ti2NbPt